## Lowest-energy products of mixtures of solids, 0 K (calculated, from a machine-learned potential)

NaF + Nb: no products of lower energy found
2 GaBr3 + PdBr2 → PdGa2Br8   -4 ± 8 kJ/mol

---

Ac2O3 + ZnO: no products of lower energy found
AlI3 + HoI3: no products of lower energy found
Er2Te3 + Pu ⟶ 2 ErTe + PuTe   -0.66 ± 0.2 eV

---

PmI3 + Pd: no products of lower energy found
YBr3 + NiBr2: no products of lower energy found
NaCl + TbCl3: no products of lower energy found
ErF3 + InF3: no products of lower energy found
PdF2 + Sr = Pd + SrF2   -871 ± 8 kJ/mol
PdF2 + Ni = Pd + NiF2   -300 ± 8 kJ/mol
SiBr4 + FeBr3: no products of lower energy found
3 GeCl4 + 4 Sc = 3 Ge + 4 ScCl3   -2162 ± 40 kJ/mol

---

Li3N + Ce = 3 Li + CeN   -1.45 ± 0.4 eV
Sm2O3 + Ho2O3: no products of lower energy found
TaF5 + Fe: no products of lower energy found
PmI3 + ScI3: no products of lower energy found
ZnI2 + Hg: no products of lower energy found
RhI3 + NbI5: no products of lower energy found

---

PuTe2 + WTe2: no products of lower energy found
NiI2 + Be = Ni + BeI2   −27 ± 1.8 kcal/mol

---

K2S + Mn: no products of lower energy found
PbF4 + 2 Eu -> Pb + 2 EuF2   -15.64 ± 0.14 eV
HoCl3 + SiCl4: no products of lower energy found
Dy2O3 + In: no products of lower energy found
EuS + Tc: no products of lower energy found
DyBr3 + EuBr3: no products of lower energy found
ZrSe2 + Mo: no products of lower energy found
5 Cr2O3 + 3 Au2O3 -> 6 Au + 2 Cr5O12   -1.84 ± 0.8 eV